Relaxed crystal structures (calculated, ±0.05 eV/atom)

NaCr2S4
Space group Pnma (No. 62), 28 atoms in the conventional cell
Cell: a = 10.990 Å, b = 3.523 Å, c = 12.508 Å
Na ×4 at 0.6330 0.2500 0.4233; neighbours 7 S at 2.71–3.01 Å
Cr ×4 at 0.6026 0.7500 0.0791; neighbours 6 S at 2.37–2.45 Å
Cr ×4 at 0.6596 0.7500 0.7174; neighbours 6 S at 2.32–2.50 Å
S ×4 at 0.5443 0.2500 0.6512; neighbours 2 Cr at 2.32 Å, 3 Na at 2.79–3.01 Å
S ×4 at 0.5442 0.7500 0.8900; neighbours 4 Cr at 2.42–2.50 Å
S ×4 at 0.6950 0.7500 0.2537; neighbours 3 Cr at 2.41 Å, 2 Na at 2.84 Å
S ×4 at 0.7426 0.2500 0.0467; neighbours 3 Cr at 2.37–2.39 Å, 2 Na at 2.71 Å
Volume 121.1 Å³ per formula unit, formation energy -0.896 eV/atom

Ba2MgGdSbO6
Space group Cm (No. 8), 22 atoms in the conventional cell
Cell: a = 9.004 Å, b = 10.589 Å, c = 5.684 Å, β = 128.19 °
Ba ×4 at 0.4208 0.2997 0.3589; neighbours 6 O at 2.61–3.33 Å
Gd ×2 at 0.4901 0.0000 0.0007; neighbours 6 O at 2.21–2.54 Å
Mg ×2 at 0.6579 0.0000 0.6265; neighbours 4 O at 1.90–2.12 Å
Sb ×2 at 0.1496 0.0000 0.0640; neighbours 3 O at 1.94–1.96 Å
O ×4 at 0.6449 0.8640 0.3767; neighbours 1 Mg at 1.97 Å, 1 Gd at 2.21 Å, 2 Ba at 2.61–2.64 Å
O ×2 at 0.3779 0.0000 0.4836; neighbours 1 Sb at 1.96 Å, 1 Mg at 2.12 Å, 1 Gd at 2.45 Å, 2 Ba at 3.33 Å
O ×4 at 0.2222 0.1294 0.9120; neighbours 1 Sb at 1.94 Å, 1 Gd at 2.54 Å, 2 Ba at 2.70 Å
O ×2 at 0.7488 0.0000 0.0297; neighbours 1 Mg at 1.90 Å, 1 Gd at 2.23 Å, 2 Ba at 2.61 Å
Volume 213.0 Å³ per formula unit, formation energy -2.766 eV/atom

KFeO3
Space group Pnma (No. 62), 20 atoms in the conventional cell
Cell: a = 4.587 Å, b = 5.705 Å, c = 12.479 Å
K ×4 at 0.7768 0.2500 0.9021; neighbours 8 O at 2.70–3.12 Å
Fe ×4 at 0.3378 0.7500 0.8319; neighbours 4 O at 1.63–1.79 Å
O ×8 at 0.2714 0.5072 0.8956; neighbours 1 Fe at 1.63 Å, 3 K at 2.70–2.89 Å
O ×4 at 0.7189 0.7500 0.8027; neighbours 2 Fe at 1.77–1.79 Å, 2 K at 3.12 Å
Volume 81.6 Å³ per formula unit, formation energy -1.302 eV/atom

Mg7TiH16
Space group I422 (No. 97), 48 atoms in the conventional cell
Cell: a = 6.605 Å, c = 9.480 Å
Mg ×2 at 0.0000 0.0000 0.5000; neighbours 8 H at 2.12 Å
Mg ×8 at 0.2545 0.2455 0.2500; neighbours 6 H at 1.85–2.14 Å
Mg ×4 at 0.5000 0.0000 0.5000; neighbours 8 H at 2.01–2.06 Å
Ti ×2 at 0.5000 0.5000 0.5000; neighbours 8 H at 1.86 Å
H ×16 at 0.4365 0.2680 0.3979; neighbours 2 Mg at 1.85–2.06 Å, 1 Ti at 1.86 Å
H ×16 at 0.4719 0.7610 0.1293; neighbours 4 Mg at 1.89–2.14 Å
Volume 206.8 Å³ per formula unit, formation energy -0.214 eV/atom

BaEuBiVO6
Space group P1 (No. 1), 10 atoms in the conventional cell
Cell: a = 5.604 Å, b = 5.949 Å, c = 6.194 Å, α = 118.07 °, β = 90.59 °, γ = 117.96 °
Ba ×1 at 0.7380 0.4726 0.2197; neighbours 12 O at 2.68–3.60 Å
Eu ×1 at 0.1950 0.3788 0.6523; neighbours 7 O at 2.47–2.96 Å
V ×1 at 0.4814 0.9578 0.4818; neighbours 6 O at 1.71–2.45 Å
Bi ×1 at 0.9776 0.9557 0.9360; neighbours 5 O at 2.05–2.70 Å
O ×1 at 0.2468 0.9736 0.3091; neighbours 1 V at 1.75 Å, 1 Eu at 2.50 Å, 1 Bi at 2.68 Å, 2 Ba at 2.79–3.26 Å
O ×1 at 0.7868 0.1049 0.7781; neighbours 1 V at 2.02 Å, 1 Bi at 2.14 Å, 1 Eu at 2.50 Å, 2 Ba at 2.70–3.60 Å
O ×1 at 0.2964 0.5827 0.3739; neighbours 1 V at 1.71 Å, 1 Eu at 2.47 Å, 2 Ba at 2.91–2.93 Å
O ×1 at 0.7398 0.5022 0.6644; neighbours 1 Bi at 2.05 Å, 1 V at 2.45 Å, 2 Ba at 2.68–3.53 Å, 2 Eu at 2.78–2.96 Å
O ×1 at 0.7256 0.9810 0.3079; neighbours 1 V at 1.74 Å, 1 Eu at 2.52 Å, 1 Bi at 2.70 Å, 2 Ba at 2.84–3.19 Å
O ×1 at 0.3127 0.0906 0.7769; neighbours 1 V at 2.06 Å, 1 Bi at 2.12 Å, 1 Eu at 2.50 Å, 2 Ba at 2.70–3.54 Å
Volume 153.7 Å³ per formula unit, formation energy -2.474 eV/atom

Na3Ca3ScS6O24
Space group P1 (No. 1), 111 atoms in the conventional cell
Cell: a = 8.717 Å, b = 8.843 Å, c = 22.531 Å, α = 88.55 °, β = 87.93 °, γ = 61.84 °
Na: neighbours 5 to 8 O at 2.22–2.97 Å
Ca: neighbours 6 to 7 O at 2.22–3.12 Å
Sc: neighbours 6 O at 2.04–2.14 Å
S: neighbours 4 O at 1.45–1.51 Å
O: neighbours 1 S at 1.45–1.51 Å, 0 to 2 Ca at 2.22–3.12 Å, 0 to 2 Na at 2.22–2.97 Å, 0 to 1 Sc at 2.04–2.14 Å
Volume 510.0 Å³ per formula unit, formation energy -2.330 eV/atom

Li2Cr3NbO8
Space group P6_3mc (No. 186), 28 atoms in the conventional cell
Cell: a = 5.832 Å, c = 9.463 Å
Li ×2 at 0.3333 0.6667 0.9017; neighbours 4 O at 1.94–1.96 Å
Li ×2 at 0.0000 0.0000 0.9923; neighbours 4 O at 1.74–1.94 Å
Nb ×2 at 0.3333 0.6667 0.4924; neighbours 6 O at 1.94–2.07 Å
Cr ×6 at 0.1705 0.8295 0.2154; neighbours 6 O at 1.93–2.05 Å
O ×6 at 0.1665 0.8335 0.5941; neighbours 1 Li at 1.94 Å, 1 Nb at 1.94 Å, 2 Cr at 2.05 Å
O ×6 at 0.0377 0.5188 0.3414; neighbours 1 Li at 1.96 Å, 2 Cr at 1.97 Å, 1 Nb at 2.07 Å
O ×2 at 0.3333 0.6667 0.1065; neighbours 1 Li at 1.94 Å, 3 Cr at 1.94 Å
O ×2 at 0.0000 0.0000 0.3082; neighbours 1 Li at 1.74 Å, 3 Cr at 1.93 Å
Volume 139.4 Å³ per formula unit, formation energy -2.521 eV/atom
Same arrangement of atoms: Li2Cr3VO8, Li2Co3MnO8, Li2Fe3VO8, Li2Co3NiO8

Al12GaS4O66
Space group P1 (No. 1), 83 atoms in the conventional cell
Cell: a = 10.248 Å, b = 10.418 Å, c = 11.246 Å, α = 117.15 °, β = 111.68 °, γ = 95.49 °
Al: neighbours 4 to 6 O at 1.66–2.22 Å
Ga: neighbours 5 O at 1.87–2.09 Å
S: neighbours 4 O at 1.39–1.77 Å
O: neighbours 0 to 1 S at 1.39–1.77 Å, 0 to 3 Al at 1.66–2.22 Å, 0 to 2 O at 1.20–1.57 Å, 0 to 1 Ga at 1.87–2.09 Å
Volume 940.9 Å³ per formula unit, formation energy -1.161 eV/atom